Relaxed crystal structures (computed, from a machine-learned potential, ±0.05 eV/atom)

### CaTiGe2O6
Space group P2_1/c (No. 14), 40 atoms in the conventional cell
Cell: a = 11.621 Å, b = 8.613 Å, c = 5.346 Å, β = 97.07 °
Ca ×4 at 0.7621 0.4265 0.8059; neighbours 8 O at 2.33–2.66 Å
Ti ×4 at 0.7780 0.6598 0.2982; neighbours 6 O at 1.78–2.20 Å
Ge ×4 at 0.5687 0.3622 0.3025; neighbours 3 O at 1.87–1.93 Å
Ge ×4 at 0.9688 0.3521 0.2786; neighbours 4 O at 1.71–1.79 Å
O ×4 at 0.9043 0.2249 0.0369; neighbours 2 Ge at 1.78 Å, 2 Ca at 2.60–2.66 Å
O ×4 at 0.6479 0.2738 0.0528; neighbours 2 Ge at 1.87–1.93 Å, 2 Ca at 2.38–2.48 Å
O ×4 at 0.9061 0.9739 0.6872; neighbours 1 Ge at 1.71 Å, 1 Ti at 2.03 Å, 1 Ca at 2.62 Å
O ×4 at 0.6937 0.9949 0.8984; neighbours 1 Ti at 1.78 Å, 1 Ge at 1.92 Å, 1 Ca at 2.33 Å
O ×4 at 0.2859 0.3275 0.0312; neighbours 2 Ti at 1.83–1.91 Å, 1 Ca at 2.38 Å
O ×4 at 0.1175 0.3481 0.3375; neighbours 1 Ge at 1.72 Å, 2 Ti at 2.17–2.20 Å, 1 Ca at 2.56 Å
Volume 132.8 Å³ per formula unit, formation energy -2.592 eV/atom

### SmCd3
Space group Fm-3m (No. 225), 16 atoms in the conventional cell
Cell: a = 7.136 Å
Sm ×4 at 0.5000 0.5000 0.5000; neighbours 14 Cd at 3.09–3.57 Å
Cd ×8 at 0.2500 0.2500 0.7500; neighbours 10 Cd at 3.09–3.57 Å, 4 Sm at 3.09 Å
Cd ×4 at 0.0000 0.5000 0.5000; neighbours 8 Cd at 3.09 Å, 6 Sm at 3.57 Å
Volume 90.8 Å³ per formula unit, formation energy -0.325 eV/atom
Same arrangement of atoms: Na3Cu, K3Hf, Mn3Re, K3W

### Mg16Al12Tl
Space group Cm (No. 8), 58 atoms in the conventional cell
Cell: a = 10.505 Å, b = 14.700 Å, c = 9.065 Å, β = 124.13 °
Mg ×2 at 0.5012 0.5000 0.0008; neighbours 12 Al at 3.09–3.26 Å, 4 Mg at 3.10–3.18 Å
Mg ×2 at 0.8113 0.5000 0.7087; neighbours 5 Al at 2.91–3.14 Å, 7 Mg at 3.05–3.14 Å
Mg ×2 at 0.4988 0.5000 0.6570; neighbours 4 Mg at 3.05–3.10 Å, 6 Al at 3.05–3.11 Å, 1 Tl at 3.45 Å
Mg ×2 at 0.8427 0.5000 0.3311; neighbours 6 Al at 3.06–3.12 Å, 1 Tl at 3.06 Å, 5 Mg at 3.07–3.42 Å
Mg ×4 at 0.0371 0.6396 0.9981; neighbours 5 Al at 2.88–3.23 Å, 7 Mg at 3.06–3.52 Å, 1 Tl at 3.13 Å
Mg ×4 at 0.9429 0.6557 0.6001; neighbours 5 Al at 2.87–3.23 Å, 7 Mg at 3.07–3.17 Å
Mg ×4 at 0.8456 0.1592 0.3988; neighbours 5 Al at 2.86–3.24 Å, 7 Mg at 3.05–3.46 Å, 1 Tl at 3.09 Å
Mg ×4 at 0.8290 0.1758 0.0078; neighbours 6 Mg at 3.03–3.52 Å, 6 Al at 3.04–3.14 Å
Mg ×4 at 0.0149 0.6941 0.3168; neighbours 5 Al at 2.93–3.19 Å, 7 Mg at 3.03–3.42 Å, 1 Tl at 3.09 Å
Mg ×4 at 0.1982 0.2011 0.6810; neighbours 5 Al at 2.88–3.12 Å, 7 Mg at 3.06–3.21 Å
Al ×2 at 0.3240 0.5000 0.1814; neighbours 3 Al at 2.68–2.73 Å, 1 Tl at 2.90 Å, 7 Mg at 2.99–3.23 Å
Al ×2 at 0.1323 0.5000 0.8254; neighbours 3 Al at 2.68–2.73 Å, 8 Mg at 2.91–3.26 Å
Al ×4 at 0.7661 0.5923 0.9883; neighbours 3 Al at 2.71–2.74 Å, 7 Mg at 2.88–3.15 Å
Al ×4 at 0.5950 0.5939 0.3670; neighbours 3 Al at 2.69–2.76 Å, 8 Mg at 2.88–3.20 Å
Al ×4 at 0.2292 0.5948 0.6461; neighbours 3 Al at 2.67–2.79 Å, 7 Mg at 2.93–3.24 Å, 1 Tl at 3.00 Å
Al ×4 at 0.9949 0.1854 0.8117; neighbours 3 Al at 2.67–2.78 Å, 8 Mg at 2.87–3.20 Å
Al ×4 at 0.1825 0.1863 0.1820; neighbours 3 Al at 2.69–2.78 Å, 8 Mg at 2.86–3.23 Å
Tl ×2 at 0.1186 0.5000 0.3005; neighbours 3 Al at 2.90–3.00 Å, 8 Mg at 3.06–3.45 Å
Volume 579.3 Å³ per formula unit, formation energy -0.023 eV/atom